Relaxed crystal structures (computed, ±0.03 eV per atom)

Pb4FeAs2Cl4O8
Space group P1 (No. 1), 19 atoms in the conventional cell
Cell: a = 6.275 Å, b = 7.979 Å, c = 8.745 Å, α = 100.39 °, β = 99.11 °, γ = 92.55 °
Fe ×1 at 0.4722 0.0069 0.9821; neighbours 4 O at 1.94–2.31 Å, 2 Cl at 2.65–2.68 Å
As ×1 at 0.2576 0.2441 0.7021; neighbours 2 O at 1.67–1.74 Å, 1 Cl at 2.51 Å
As ×1 at 0.7261 0.7626 0.2755; neighbours 2 O at 1.71–1.74 Å, 1 Cl at 2.33 Å
Pb ×1 at 0.2803 0.4415 0.1109; neighbours 3 O at 2.15–2.39 Å, 3 Cl at 3.23–3.43 Å
Pb ×1 at 0.6917 0.5625 0.8740; neighbours 3 O at 2.19–2.36 Å, 3 Cl at 3.19–3.34 Å
Pb ×1 at 0.2886 0.0404 0.2972; neighbours 2 O at 2.13–2.22 Å, 2 Cl at 2.96–2.98 Å
Pb ×1 at 0.8487 0.9437 0.7546; neighbours 2 O at 2.17–2.82 Å, 4 Cl at 2.65–3.35 Å
Cl ×1 at 0.5159 0.6916 0.4553; neighbours 1 As at 2.33 Å, 2 Pb at 3.35–3.38 Å
Cl ×1 at 0.5913 0.2268 0.5760; neighbours 1 As at 2.51 Å, 3 Pb at 2.96–3.34 Å
Cl ×1 at 0.1240 0.8091 0.9898; neighbours 1 Fe at 2.65 Å, 4 Pb at 2.86–3.43 Å
Cl ×1 at 0.8335 0.2030 0.9891; neighbours 3 Pb at 2.65–3.32 Å, 1 Fe at 2.68 Å
O ×1 at 0.9971 0.4773 0.4370; neighbours 1 O at 1.21 Å
O ×1 at 0.0434 0.5724 0.5639; neighbours 1 O at 1.21 Å
O ×1 at 0.3514 0.4158 0.8543; neighbours 1 As at 1.74 Å, 2 Pb at 2.33–2.36 Å
O ×1 at 0.6269 0.5879 0.1271; neighbours 1 As at 1.74 Å, 2 Pb at 2.29–2.39 Å
O ×1 at 0.2819 0.0731 0.7875; neighbours 1 As at 1.67 Å, 1 Fe at 2.08 Å, 1 Pb at 2.82 Å
O ×1 at 0.5789 0.9243 0.2210; neighbours 1 As at 1.71 Å, 1 Pb at 2.22 Å, 1 Fe at 2.31 Å
O ×1 at 0.3801 0.1922 0.1378; neighbours 1 Fe at 1.99 Å, 2 Pb at 2.13–2.15 Å
O ×1 at 0.6105 0.8247 0.8648; neighbours 1 Fe at 1.94 Å, 2 Pb at 2.17–2.19 Å
Volume 424.0 Å³ per formula unit, formation energy -19.85 eV per formula unit

K2CoS2
Space group Ibam (No. 72), 20 atoms in the conventional cell
Cell: a = 6.660 Å, b = 12.514 Å, c = 6.090 Å
K ×8 at 0.8378 0.6471 0.0000; neighbours 6 S at 3.15–3.54 Å
Co ×4 at 0.5000 0.5000 0.7500; neighbours 4 S at 2.34 Å
S ×8 at 0.3135 0.6015 0.0000; neighbours 2 Co at 2.34 Å, 6 K at 3.15–3.54 Å
Volume 126.9 Å³ per formula unit, formation energy -5.21 eV per formula unit

MgFe6O10F2
Space group Pm (No. 6), 19 atoms in the conventional cell
Cell: a = 4.986 Å, b = 2.925 Å, c = 13.717 Å, β = 98.92 °
Mg ×1 at 0.3790 0.5000 0.3026; neighbours 2 F at 1.83 Å, 4 O at 2.00–2.30 Å
Fe ×1 at 0.0834 0.5000 0.9936; neighbours 6 O at 1.90–2.13 Å
Fe ×1 at 0.8712 0.5000 0.3815; neighbours 4 O at 1.80–1.91 Å
Fe ×1 at 0.9908 0.5000 0.6637; neighbours 4 O at 1.91–2.04 Å, 2 F at 2.03 Å
Fe ×1 at 0.6507 0.0000 0.1368; neighbours 5 O at 1.89–2.07 Å
Fe ×1 at 0.4271 0.0000 0.5243; neighbours 6 O at 1.89–2.16 Å
Fe ×1 at 0.5014 0.0000 0.8398; neighbours 5 O at 1.89–2.00 Å, 1 F at 2.30 Å
O ×1 at 0.1371 0.0000 0.5993; neighbours 3 Fe at 1.90 Å
O ×1 at 0.2083 0.0000 0.9244; neighbours 3 Fe at 1.90–2.00 Å
O ×1 at 0.4277 0.5000 0.0841; neighbours 3 Fe at 1.91–1.96 Å
O ×1 at 0.3320 0.5000 0.7677; neighbours 3 Fe at 1.89–2.04 Å
O ×1 at 0.2278 0.5000 0.4294; neighbours 3 Fe at 1.80–2.10 Å, 1 Mg at 2.00 Å
O ×1 at 0.7306 0.5000 0.2439; neighbours 3 Fe at 1.91–2.07 Å, 1 Mg at 2.04 Å
O ×1 at 0.6429 0.5000 0.5772; neighbours 3 Fe at 1.89–1.94 Å
O ×1 at 0.7001 0.5000 0.9005; neighbours 3 Fe at 1.89–2.13 Å
O ×1 at 0.9315 0.0000 0.0592; neighbours 3 Fe at 1.89–1.93 Å
O ×1 at 0.6521 0.0000 0.4018; neighbours 3 Fe at 1.87–2.16 Å, 2 Mg at 2.30 Å
F ×1 at 0.2023 0.0000 0.2440; neighbours 2 Mg at 1.83 Å
F ×1 at 0.8344 0.0000 0.7412; neighbours 3 Fe at 2.03–2.30 Å
Volume 197.6 Å³ per formula unit, formation energy -33.36 eV per formula unit

ZrSO6
Space group Pnma (No. 62), 32 atoms in the conventional cell
Cell: a = 11.297 Å, b = 5.654 Å, c = 6.795 Å
Zr ×4 at 0.0704 0.7500 0.3342; neighbours 8 O at 2.11–2.16 Å
S ×4 at 0.3559 0.7500 0.5459; neighbours 4 O at 1.46 Å
O ×4 at 0.4639 0.7500 0.4273; neighbours 1 S at 1.46 Å, 1 Zr at 2.15 Å
O ×4 at 0.2534 0.7500 0.4161; neighbours 1 S at 1.46 Å, 1 Zr at 2.14 Å
O ×8 at 0.3522 0.5388 0.6695; neighbours 1 S at 1.46 Å, 1 Zr at 2.16 Å
O ×8 at 0.4457 0.4993 0.0659; neighbours 1 O at 1.52 Å, 2 Zr at 2.11 Å
Volume 108.5 Å³ per formula unit, formation energy -16.84 eV per formula unit

CdPbF6
Space group R-3 (No. 148), 24 atoms in the conventional cell
Cell: a = 5.257 Å, c = 15.217 Å
Cd ×3 at 0.0000 0.0000 0.5000; neighbours 6 F at 2.21 Å
Pb ×3 at 0.6667 0.3333 0.3333; neighbours 6 F at 2.04 Å
F ×18 at 0.6528 0.6769 0.5876; neighbours 1 Pb at 2.04 Å, 1 Cd at 2.21 Å
Volume 121.4 Å³ per formula unit, formation energy -16.94 eV per formula unit
Same arrangement of atoms: TlGaF6, NaBiF6, LiRhF6, MnSnF6

CuLa5Ti2S5O7
Space group P1 (No. 1), 80 atoms in the conventional cell
Cell: a = 3.958 Å, b = 18.067 Å, c = 19.325 Å, α = 90.00 °, β = 90.02 °, γ = 90.02 °
La: neighbours 3 to 5 O at 2.33–2.65 Å, 3 to 5 S at 2.87–3.75 Å
Ti: neighbours 4 to 5 O at 1.79–2.17 Å, 1 to 2 S at 2.38–2.90 Å
Cu: neighbours 4 S at 2.34–2.39 Å
S: neighbours 0 to 2 Cu at 2.34–2.39 Å, 2 to 6 La at 2.87–3.75 Å, 0 to 1 Ti at 2.38–2.90 Å
O: neighbours 0 to 2 Ti at 1.79–2.17 Å, 2 to 4 La at 2.33–2.65 Å
Volume 345.5 Å³ per formula unit, formation energy -59.85 eV per formula unit